# Relaxed crystal structures (computed, ±0.05 eV per atom)

NaAu3Ge
Space group Pa-3 (No. 205), 40 atoms in the conventional cell
Cell: a = 8.952 Å
Na ×8 at 0.5978 0.5978 0.5978
Ge ×8 at 0.6116 0.3884 0.8884
Au ×24 at 0.0881 0.2297 0.8590
Volume 89.7 Å³ per formula unit, formation energy -0.77 eV per formula unit
Same arrangement of atoms: CaAu3Ga, NaAu3Si

MgY3
Space group Immm (No. 71), 8 atoms in the conventional cell
Cell: a = 3.830 Å, b = 5.440 Å, c = 11.484 Å
Y ×2 at 0.5000 0.5000 0.0000
Y ×4 at 0.5000 0.0000 0.7761
Mg ×2 at 0.5000 0.5000 0.5000
Volume 119.6 Å³ per formula unit, formation energy -0.16 eV per formula unit

YPtP
Space group P-6m2 (No. 187), 3 atoms in the conventional cell
Cell: a = 4.087 Å, c = 3.843 Å
Y ×1 at 0.0000 0.0000 0.0000
P ×1 at 0.6667 0.3333 0.5000
Pt ×1 at 0.3333 0.6667 0.5000
Volume 55.6 Å³ per formula unit, formation energy -4.29 eV per formula unit
Same arrangement of atoms: SmPtP, UCuSi, GdCuSi, GdNiAs

K2TlPdF6
Space group Fm-3m (No. 225), 40 atoms in the conventional cell
Cell: a = 8.814 Å
K ×8 at 0.2500 0.2500 0.2500
Tl ×4 at 0.5000 0.5000 0.5000
Pd ×4 at 0.5000 0.5000 0.0000
F ×24 at 0.5000 0.5000 0.2416
Volume 171.2 Å³ per formula unit, formation energy -20.58 eV per formula unit
Same arrangement of atoms: Cs2RbAsCl6, K2AgInBr6, K2NaMoF6, K2CuPrI6


# Relaxed crystal structures (±5 kJ/mol per atom)

PdBi2
Space group C2/m (No. 12), 12 atoms in the conventional cell
Cell: a = 12.611 Å, b = 4.214 Å, c = 5.653 Å, β = 102.13 °
Bi ×4 at 0.3440 0.5000 0.1823
Bi ×4 at 0.4278 0.0000 0.7082
Pd ×4 at 0.2766 0.5000 0.6719
Volume 73.4 Å³ per formula unit, formation energy −68 kJ/mol

Tl2Se3
Space group Cc (No. 9), 20 atoms in the conventional cell
Cell: a = 12.365 Å, b = 6.283 Å, c = 7.461 Å, β = 109.26 °
Tl ×4 at 0.6052 0.1837 0.4516
Tl ×4 at 0.8909 0.6594 0.0105
Se ×4 at 0.9920 0.1319 0.2341
Se ×4 at 0.8180 0.1603 0.9597
Se ×4 at 0.6939 0.6561 0.5943
Volume 136.8 Å³ per formula unit, formation energy −94 kJ/mol

V2O5
Space group P2/c (No. 13), 14 atoms in the conventional cell
Cell: a = 6.051 Å, b = 4.281 Å, c = 7.109 Å, β = 106.68 °
V ×4 at 0.7945 0.4035 0.8301
O ×4 at 0.8621 0.5147 0.0923
O ×4 at 0.7875 0.0336 0.8313
O ×2 at 0.5000 0.5189 0.7500
Volume 88.2 Å³ per formula unit, formation energy −1553 kJ/mol

RbCaO3
Space group Pm-3m (No. 221), 5 atoms in the conventional cell
Cell: a = 4.652 Å
Rb ×1 at 0.5000 0.5000 0.5000
Ca ×1 at 0.0000 0.0000 0.0000
O ×3 at 0.0000 0.0000 0.5000
Volume 100.7 Å³ per formula unit, formation energy −577 kJ/mol

YBi3O6
Space group R-3 (No. 148), 60 atoms in the conventional cell
Cell: a = 10.423 Å, c = 10.971 Å
Y ×3 at 0.3333 0.6667 0.6667
Y ×3 at 0.6667 0.3333 0.8333
Bi ×18 at 0.4637 0.0780 0.6261
O ×18 at 0.1485 0.2047 0.8915
O ×18 at 0.4949 0.3142 0.6971
Volume 172.1 Å³ per formula unit, formation energy −1742 kJ/mol

SrCuC4O10
Space group P2_1/c (No. 14), 128 atoms in the conventional cell
Cell: a = 21.085 Å, b = 5.340 Å, c = 16.817 Å, β = 90.13 °
Sr ×4 at 0.5833 0.3068 0.3973
Sr ×4 at 0.0834 0.1931 0.6031
Cu ×4 at 0.7489 0.0585 0.3264
Cu ×4 at 0.2492 0.4416 0.6739
C ×4 at 0.7031 0.4943 0.5552
C ×4 at 0.2029 0.0057 0.4451
C ×4 at 0.5711 0.8157 0.5074
C ×4 at 0.0712 0.6843 0.4930
C ×4 at 0.8665 0.3054 0.3337
C ×4 at 0.3668 0.1947 0.6660
C ×4 at 0.4502 0.0021 0.3031
C ×4 at 0.9501 0.4967 0.6968
O ×4 at 0.7066 0.3849 0.4956
O ×4 at 0.2068 0.1152 0.5047
O ×4 at 0.7013 0.6014 0.6150
O ×4 at 0.2008 0.8984 0.3853
O ×4 at 0.5790 0.5869 0.5134
O ×4 at 0.0791 0.9131 0.4871
O ×4 at 0.6083 0.9924 0.5046
O ×4 at 0.1083 0.5076 0.4959
O ×4 at 0.8357 0.0955 0.3298
O ×4 at 0.3360 0.4046 0.6702
O ×4 at 0.9259 0.2994 0.3432
O ×4 at 0.4261 0.2008 0.6564
O ×4 at 0.4659 0.1875 0.3332
O ×4 at 0.9661 0.3116 0.6667
O ×4 at 0.4338 0.8183 0.2729
O ×4 at 0.9334 0.6802 0.7268
O ×4 at 0.4948 0.1345 0.4974
O ×4 at 0.9949 0.3654 0.5026
O ×4 at 0.6621 0.0183 0.3302
O ×4 at 0.1623 0.4816 0.6703
Volume 236.7 Å³ per formula unit, formation energy −2466 kJ/mol